Polymorphs of NaNd3Ti2Sb2O14 (calculated, ±7 meV/atom)

1) P2/c, 273.2 Å³ per formula unit, energy above the lowest 0 meV/atom; a = 7.317 Å, b = 7.251 Å, c = 12.600 Å, β = 125.2 °
   Na: 8 O at 2.25–2.68 Å
   Nd: 8 O at 2.22–2.66 Å
   Ti: 6 O at 1.94–1.98 Å
   Sb: 6 O at 1.95–1.99 Å
   O: 1 to 3 Nd at 2.22–2.66 Å, 0 to 1 Na at 2.25–2.68 Å, 0 to 2 Ti at 1.94–1.98 Å, 0 to 2 Sb at 1.95–1.99 Å
2) C2/m, 273.0 Å³ per formula unit, energy above the lowest 2 meV/atom; a = 12.485 Å, b = 7.353 Å, c = 7.213 Å, β = 124.5 °
   Na: 8 O at 2.25–2.66 Å
   Nd: 8 O at 2.22–2.61 Å
   Ti: 6 O at 1.94–1.97 Å
   Sb: 6 O at 1.96–1.99 Å
   O: 0 to 2 Ti at 1.94–1.97 Å, 1 to 3 Nd at 2.22–2.61 Å, 0 to 2 Sb at 1.96–1.99 Å, 0 to 1 Na at 2.25–2.66 Å


Polymorphs of NaNdB6O13

1) P-1, 245.5 Å³ per formula unit, relative energy 0 meV/atom; a = 6.767 Å, b = 8.213 Å, c = 9.409 Å, α = 75.6 °, β = 76.1 °, γ = 83.8 °
   Na: 6 O at 2.30–2.65 Å
   Nd: 8 O at 2.15–2.75 Å
   B: 3 to 4 O at 1.33–1.54 Å
   O: 1 to 2 B at 1.33–1.54 Å, 0 to 1 Nd at 2.15–2.75 Å, 0 to 2 Na at 2.30–2.65 Å, 0 to 1 O at 1.43–1.47 Å

2) P-1, 237.6 Å³ per formula unit, relative energy 50 meV/atom; a = 6.855 Å, b = 7.141 Å, c = 10.518 Å, α = 80.1 °, β = 71.9 °, γ = 78.0 °
   Na: 7 O at 2.35–2.64 Å
   Nd: 10 O at 2.36–3.22 Å
   B: 3 to 4 O at 1.32–1.53 Å
   O: 1 to 2 B at 1.32–1.53 Å, 0 to 2 Nd at 2.36–3.22 Å, 0 to 1 Na at 2.35–2.64 Å


Polymorphs of NaNdF4 (±0.9 kcal/mol)

1) P1, 77.8 Å³ per formula unit, energy above the lowest 0.0 kcal/mol; a = 6.055 Å, b = 7.068 Å, c = 7.078 Å, α = 62.9 °, β = 64.8 °, γ = 64.8 °
   Na: 6 to 9 F at 2.25–2.66 Å
   Nd: 9 F at 2.35–2.46 Å
   F: 1 to 2 Na at 2.25–2.66 Å, 2 to 3 Nd at 2.35–2.46 Å
2) P-6, 77.9 Å³ per formula unit, energy above the lowest 1.9 kcal/mol; a = 6.080 Å, c = 7.299 Å
   Na: 6 to 9 F at 2.23–2.53 Å
   Nd: 9 F at 2.34–2.44 Å
   F: 2 to 3 Nd at 2.34–2.44 Å, 0 to 3 Na at 2.23–2.53 Å


Polymorphs of NaNdNb4O12 (±12 kJ/mol)

a) P1, 234.4 Å³ per formula unit, energy above the lowest 0.0 kJ/mol; a = 5.422 Å, b = 5.519 Å, c = 7.838 Å, α = 89.6 °, β = 89.6 °, γ = 88.2 °
   Na: 8 O at 2.26–3.03 Å
   Nd: 10 O at 2.39–3.09 Å
   Nb: 6 O at 1.83–2.18 Å
   O: 2 Nb at 1.83–2.18 Å, 0 to 2 Nd at 2.39–3.09 Å, 0 to 1 Na at 2.26–3.03 Å
b) I4/mmm, 238.9 Å³ per formula unit, energy above the lowest 1.1 kJ/mol; a = 5.511 Å, c = 15.732 Å
   Na: 12 O at 2.68–2.76 Å
   Nd: 12 O at 2.60–2.76 Å
   Nb: 6 O at 1.91–2.03 Å
   O: 2 Nb at 1.91–2.03 Å, 0 to 2 Nd at 2.60–2.76 Å, 0 to 2 Na at 2.68–2.76 Å


Polymorphs of NaNdTiNbO6F (±1.7 kcal/mol)

a) Ima2, 135.9 Å³ per formula unit, relative energy 0.0 kcal/mol; a = 7.083 Å, b = 10.109 Å, c = 7.593 Å
   Na: 2 F at 2.18 Å, 6 O at 2.47–2.99 Å
   Nd: 2 F at 2.29 Å, 6 O at 2.44–2.66 Å
   Ti: 6 O at 1.94–1.96 Å
   Nb: 6 O at 1.83–2.26 Å
   O: 0 to 2 Ti at 1.94–1.96 Å, 0 to 2 Nd at 2.44–2.66 Å, 0 to 2 Nb at 1.83–2.26 Å, 0 to 2 Na at 2.47–2.99 Å
   F: 2 Na at 2.18 Å, 2 Nd at 2.29 Å

b) P4_122, 135.4 Å³ per formula unit, relative energy 0.7 kcal/mol; a = 7.253 Å, c = 10.297 Å
   Na: 2 F at 2.16 Å, 6 O at 2.48–2.78 Å
   Nd: 2 F at 2.29 Å, 6 O at 2.44–2.60 Å
   Ti: 6 O at 1.95–1.96 Å
   Nb: 6 O at 1.96–1.98 Å
   O: 0 to 2 Ti at 1.95–1.96 Å, 0 to 2 Nb at 1.96–1.98 Å, 0 to 2 Nd at 2.44–2.60 Å, 0 to 2 Na at 2.48–2.78 Å
   F: 2 Na at 2.16 Å, 2 Nd at 2.29 Å


Polymorphs of NaNi2H3S2O10 (±3 kcal/mol)

a) Cm, 173.4 Å³ per formula unit, energy above the lowest 0.0 kcal/mol
   Na: 8 O at 2.38–2.81 Å
   Ni: 6 O at 1.95–2.12 Å
   H: 1 O at 0.97–1.09 Å
   S: 4 O at 1.44–1.51 Å
   O: 0 to 2 H at 0.97–1.09 Å, 0 to 2 Ni at 1.95–2.12 Å, 0 to 1 S at 1.44–1.51 Å, 0 to 1 Na at 2.38–2.81 Å
b) P1, 206.0 Å³ per formula unit, energy above the lowest 156.3 kcal/mol
   Na: 6 O at 2.32–2.48 Å
   Ni: 5 O at 1.91–2.16 Å
   H: 1 O at 0.97–1.02 Å
   S: 3 to 4 O at 1.43–1.81 Å
   O: 0 to 1 O at 1.51 Å, 0 to 2 Ni at 1.91–2.16 Å, 0 to 1 H at 0.97–1.02 Å, 0 to 1 Na at 2.32–2.48 Å, 0 to 1 S at 1.43–1.81 Å
c) P1, 214.5 Å³ per formula unit, energy above the lowest 237.8 kcal/mol
   Na: 6 O at 2.27–2.67 Å
   Ni: 5 O at 1.88–2.08 Å
   H: 1 O at 0.97 Å
   S: 3 O at 1.45–1.96 Å
   O: 0 to 1 O at 1.44–1.50 Å, 0 to 2 Ni at 1.88–2.08 Å, 0 to 1 H at 0.97 Å, 0 to 1 Na at 2.27–2.67 Å, 0 to 1 S at 1.45–1.96 Å